Crystal structures of Mg14YZr (computed, ±2 kcal/mol)

1) Amm2, 374.6 Å³ per formula unit, energy above the lowest 0.4 kcal/mol
   Y: 2 Zr at 3.22 Å, 10 Mg at 3.22–3.27 Å
   Mg: 8 to 12 Mg at 3.14–3.31 Å, 0 to 2 Zr at 3.15–3.35 Å, 0 to 2 Y at 3.22–3.27 Å
   Zr: 10 Mg at 3.15–3.35 Å, 2 Y at 3.22 Å

2) P-6m2, 373.3 Å³ per formula unit, energy above the lowest 0.0 kcal/mol
   Y: 12 Mg at 3.21–3.25 Å
   Mg: 10 to 12 Mg at 3.11–3.34 Å, 0 to 2 Y at 3.21–3.25 Å, 0 to 2 Zr at 3.10–3.25 Å
   Zr: 12 Mg at 3.10–3.25 Å


Crystal structures of Mg14ZnAl (±10 kJ/mol)

1) Amm2, 346.1 Å³ per formula unit, relative energy 3.6 kJ/mol; a = 10.137 Å, b = 6.312 Å, c = 10.820 Å
   Mg: 8 to 12 Mg at 3.05–3.23 Å, 0 to 2 Zn at 3.01–3.21 Å, 0 to 2 Al at 3.01–3.19 Å
   Al: 10 Mg at 3.01–3.19 Å
   Zn: 10 Mg at 3.01–3.21 Å
2) P-6m2, 345.3 Å³ per formula unit, relative energy 0.0 kJ/mol; a = 6.264 Å, c = 10.163 Å
   Mg: 10 to 12 Mg at 3.08–3.18 Å, 0 to 2 Al at 3.11–3.13 Å, 0 to 2 Zn at 3.09–3.13 Å
   Al: 12 Mg at 3.11–3.13 Å
   Zn: 12 Mg at 3.09–3.13 Å


Crystal structures of Mg14ZnB (±7 meV/atom)

A) P1, 342.6 Å³ per formula unit, relative energy 0 meV/atom; a = 5.885 Å, b = 5.900 Å, c = 11.083 Å, α = 90.2 °, β = 99.9 °, γ = 114.9 °
   Mg: 8 to 11 Mg at 2.85–3.51 Å, 0 to 2 Zn at 2.90–3.24 Å, 0 to 1 B at 2.34–2.56 Å
   Zn: 11 Mg at 2.90–3.24 Å
   B: 7 Mg at 2.34–2.56 Å
B) Amm2, 338.1 Å³ per formula unit, relative energy 29 meV/atom; a = 9.571 Å, b = 6.660 Å, c = 10.609 Å
   Mg: 10 to 12 Mg at 2.89–3.48 Å, 0 to 1 B at 2.44–2.65 Å, 0 to 1 Zn at 2.71–3.07 Å
   Zn: 8 Mg at 2.71–3.07 Å
   B: 6 Mg at 2.44–2.65 Å


Crystal structures of Mg14ZnC

a) P1, 347.6 Å³ per formula unit, energy above the lowest 30 meV/atom; a = 6.253 Å, b = 6.258 Å, c = 10.415 Å, α = 98.4 °, β = 90.6 °, γ = 120.0 °
   Mg: 10 to 11 Mg at 3.04–3.36 Å, 0 to 2 Zn at 2.97–3.19 Å, 0 to 1 C at 2.17–2.20 Å
   Zn: 12 Mg at 2.97–3.19 Å
   C: 6 Mg at 2.17–2.20 Å

b) P1, 333.8 Å³ per formula unit, energy above the lowest 0 meV/atom; a = 5.513 Å, b = 7.715 Å, c = 8.297 Å, α = 72.5 °, β = 82.6 °, γ = 88.9 °
   Mg: 10 to 12 Mg at 3.03–3.29 Å, 0 to 2 Zn at 3.02–3.19 Å, 0 to 1 C at 2.18–2.21 Å
   Zn: 11 Mg at 3.02–3.19 Å
   C: 6 Mg at 2.18–2.21 Å


Crystal structures of Mg14ZnHfO16 (±5 kcal/mol)

a) P4/mmm, 305.1 Å³ per formula unit, energy above the lowest 0.0 kcal/mol
   Hf: 6 O at 2.12–2.23 Å
   Mg: 6 O at 2.01–2.19 Å
   Zn: 6 O at 2.12–2.13 Å
   O: 4 to 6 Mg at 2.01–2.19 Å, 0 to 2 Zn at 2.12–2.13 Å, 0 to 2 Hf at 2.12–2.23 Å

b) Pmmm, 305.6 Å³ per formula unit, energy above the lowest 1.3 kcal/mol
   Hf: 6 O at 2.12–2.23 Å
   Mg: 6 O at 2.02–2.19 Å
   Zn: 6 O at 2.03–2.18 Å
   O: 4 to 6 Mg at 2.02–2.19 Å, 0 to 2 Zn at 2.03–2.18 Å, 0 to 2 Hf at 2.12–2.23 Å


Crystal structures of Mg14ZnNbO16 (±20 kJ/mol)

a) P4/mmm, 302.9 Å³ per formula unit, energy above the lowest 0.0 kJ/mol; a = 8.449 Å, c = 4.243 Å
   Mg: 6 O at 2.01–2.15 Å
   Nb: 6 O at 2.12–2.22 Å
   Zn: 6 O at 2.12 Å
   O: 4 to 6 Mg at 2.01–2.15 Å, 0 to 2 Zn at 2.12 Å, 0 to 2 Nb at 2.12–2.22 Å
b) Pmmm, 303.1 Å³ per formula unit, energy above the lowest 6.5 kJ/mol; a = 4.243 Å, b = 8.450 Å, c = 8.456 Å
   Mg: 6 O at 2.01–2.15 Å
   Nb: 6 O at 2.12–2.22 Å
   Zn: 6 O at 2.02–2.16 Å
   O: 4 to 6 Mg at 2.01–2.15 Å, 0 to 2 Zn at 2.02–2.16 Å, 0 to 2 Nb at 2.12–2.22 Å